# Crystal structures (calculated, ±1.2 kcal/mol per atom)

### EuGa2P2
Space group P2/m (No. 10), 20 atoms in the conventional cell
Cell: a = 9.286 Å, b = 3.886 Å, c = 12.054 Å, β = 95.64 °
Eu ×2 at 0.3060 0.0000 0.7198; neighbours 6 P at 3.02–3.11 Å, 4 Ga at 3.74–3.95 Å, 6 Eu at 3.89–4.17 Å
Eu ×1 at 0.5000 0.5000 0.0000; neighbours 6 P at 2.94–2.99 Å, 6 Ga at 3.49–3.67 Å, 6 Eu at 3.89–4.15 Å
Eu ×1 at 0.0000 0.5000 0.5000; neighbours 6 P at 2.93–2.99 Å, 6 Ga at 3.49–3.76 Å, 6 Eu at 3.89–4.17 Å
Ga ×2 at 0.1043 0.5000 0.9442; neighbours 3 P at 2.42 Å, 1 Ga at 2.46 Å, 3 Eu at 3.67–3.95 Å
Ga ×2 at 0.6120 0.5000 0.5654; neighbours 3 P at 2.45 Å, 1 Ga at 2.48 Å, 1 Eu at 3.76 Å
Ga ×2 at 0.9031 0.0000 0.7214; neighbours 1 Ga at 2.40 Å, 3 P at 2.42–2.46 Å, 3 Eu at 3.49–3.74 Å
Ga ×2 at 0.6982 0.0000 0.8280; neighbours 1 Ga at 2.40 Å, 3 P at 2.40–2.45 Å, 3 Eu at 3.49–3.75 Å
P ×2 at 0.0595 0.5000 0.7431; neighbours 3 Ga at 2.42 Å, 3 Eu at 2.93–3.04 Å
P ×2 at 0.2357 0.0000 0.4628; neighbours 3 Ga at 2.45 Å, 3 Eu at 2.99–3.10 Å
P ×2 at 0.5553 0.5000 0.7599; neighbours 3 Ga at 2.45 Å, 3 Eu at 2.99–3.02 Å
P ×2 at 0.2612 0.0000 0.9719; neighbours 3 Ga at 2.40–2.43 Å, 3 Eu at 2.94–3.11 Å
Volume 108.2 Å³ per formula unit, formation energy -92 kcal/mol

### EuPdGa3
Space group Cmcm (No. 63), 20 atoms in the conventional cell
Cell: a = 6.362 Å, b = 10.306 Å, c = 5.905 Å
Eu ×4 at 0.0000 0.2659 0.2500; neighbours 12 Ga at 3.13–3.41 Å, 5 Pd at 3.28–3.64 Å, 4 Eu at 4.35 Å
Ga ×4 at 0.0000 0.8344 0.2500; neighbours 1 Pd at 2.47 Å, 4 Ga at 2.65 Å, 4 Eu at 3.13–3.26 Å
Ga ×8 at 0.2177 0.0000 0.5000; neighbours 2 Pd at 2.52 Å, 5 Ga at 2.65–2.95 Å, 4 Eu at 3.35–3.41 Å
Pd ×4 at 0.0000 0.5951 0.2500; neighbours 5 Ga at 2.47–2.52 Å, 5 Eu at 3.28–3.64 Å
Volume 96.8 Å³ per formula unit, formation energy -82 kcal/mol

### EuPtGa
Space group Pnma (No. 62), 12 atoms in the conventional cell
Cell: a = 7.238 Å, b = 4.471 Å, c = 7.642 Å
Eu ×4 at 0.9864 0.7500 0.6874; neighbours 6 Pt at 3.02–3.54 Å, 6 Ga at 3.15–3.35 Å, 6 Eu at 3.64–4.47 Å
Ga ×4 at 0.3380 0.7500 0.4244; neighbours 4 Pt at 2.64 Å, 6 Eu at 3.15–3.35 Å
Pt ×4 at 0.2032 0.7500 0.1032; neighbours 4 Ga at 2.64 Å, 6 Eu at 3.02–3.54 Å
Volume 61.8 Å³ per formula unit, formation energy -61 kcal/mol

### EuRh2Ga8
Space group Pbam (No. 55), 44 atoms in the conventional cell
Cell: a = 12.554 Å, b = 14.583 Å, c = 4.101 Å
Eu ×4 at 0.1574 0.8193 0.5000; neighbours 14 Ga at 3.12–4.00 Å, 5 Rh at 4.02–4.12 Å, 2 Eu at 4.10 Å
Ga ×2 at 0.5000 0.0000 0.0000; neighbours 4 Rh at 2.53 Å, 8 Ga at 2.77–2.93 Å
Ga ×2 at 0.5000 0.5000 0.5000; neighbours 2 Rh at 2.39 Å, 8 Ga at 2.83–2.97 Å, 2 Eu at 3.29 Å
Ga ×4 at 0.6590 0.9566 0.5000; neighbours 3 Rh at 2.45–2.57 Å, 2 Ga at 2.93 Å, 1 Eu at 4.00 Å
Ga ×4 at 0.3999 0.7516 0.5000; neighbours 2 Rh at 2.36–2.39 Å, 8 Ga at 2.86–2.94 Å, 2 Eu at 3.20–3.39 Å
Ga ×4 at 0.5509 0.8147 0.0000; neighbours 6 Ga at 2.61–2.94 Å, 2 Rh at 2.65 Å, 2 Eu at 3.13 Å
Ga ×4 at 0.3333 0.8756 0.0000; neighbours 6 Ga at 2.60–3.04 Å, 2 Rh at 2.67 Å, 2 Eu at 3.12 Å
Ga ×4 at 0.1707 0.9859 0.0000; neighbours 6 Ga at 2.60–2.97 Å, 2 Rh at 2.60 Å, 2 Eu at 3.18 Å
Ga ×4 at 0.7583 0.8227 0.0000; neighbours 6 Ga at 2.61–3.04 Å, 2 Rh at 2.61 Å, 2 Eu at 3.18 Å
Ga ×4 at 0.9790 0.8676 0.0000; neighbours 2 Rh at 2.71 Å, 8 Ga at 2.81–2.96 Å, 2 Eu at 3.12 Å
Rh ×4 at 0.8445 0.9052 0.5000; neighbours 9 Ga at 2.39–2.71 Å, 3 Eu at 4.02–4.12 Å
Rh ×4 at 0.4653 0.9034 0.5000; neighbours 9 Ga at 2.36–2.67 Å, 1 Rh at 2.95 Å, 2 Eu at 4.04 Å
Volume 187.7 Å³ per formula unit, formation energy -150 kcal/mol

### Eu2Rh3Ga9
Space group Cmcm (No. 63), 56 atoms in the conventional cell
Cell: a = 12.921 Å, b = 7.560 Å, c = 9.698 Å
Eu ×8 at 0.3361 0.6663 0.2500; neighbours 11 Ga at 3.06–3.14 Å, 6 Rh at 3.46–3.50 Å, 3 Eu at 4.24–4.39 Å
Ga ×16 at 0.3347 0.6698 0.5734; neighbours 3 Rh at 2.58–2.60 Å, 5 Ga at 2.76–2.94 Å, 3 Eu at 3.06–3.14 Å
Ga ×4 at 0.5000 0.3715 0.2500; neighbours 2 Rh at 2.61 Å, 6 Ga at 2.72–2.76 Å, 2 Eu at 3.07 Å
Ga ×8 at 0.5000 0.1643 0.9420; neighbours 3 Rh at 2.60 Å, 5 Ga at 2.73–2.85 Å, 2 Eu at 3.10 Å
Ga ×8 at 0.3958 0.0588 0.2500; neighbours 2 Rh at 2.61 Å, 6 Ga at 2.69–2.85 Å, 2 Eu at 3.07–3.10 Å
Rh ×8 at 0.3291 0.0000 0.0000; neighbours 8 Ga at 2.58–2.61 Å, 4 Eu at 3.47–3.50 Å
Rh ×4 at 0.0000 0.0000 0.5000; neighbours 8 Ga at 2.59–2.61 Å, 4 Eu at 3.46 Å
Volume 236.8 Å³ per formula unit, formation energy -225 kcal/mol

### EuGa2S4
Space group Cccm (No. 66), 28 atoms in the conventional cell
Cell: a = 5.996 Å, b = 10.294 Å, c = 10.356 Å
Eu ×4 at 0.0000 0.0000 0.7500; neighbours 8 S at 3.06–3.10 Å
Ga ×8 at 0.0015 0.7361 0.5000; neighbours 4 S at 2.26–2.32 Å
S ×8 at 0.7686 0.9166 0.5000; neighbours 2 Ga at 2.26–2.32 Å, 2 Eu at 3.06 Å
S ×8 at 0.7500 0.7500 0.8329; neighbours 2 Ga at 2.29 Å, 2 Eu at 3.10 Å
Volume 159.8 Å³ per formula unit, formation energy -226 kcal/mol